# Relaxed crystal structures (calculated, machine-learned potential, ±1.2 kcal/mol per atom)

### Ge11N11O5
Space group Cm (No. 8), 54 atoms in the conventional cell
Cell: a = 10.102 Å, b = 5.778 Å, c = 10.059 Å, β = 109.20 °
Ge ×4 at 0.5652 0.2500 0.4387; neighbours 1 O at 1.90 Å, 5 N at 1.95–2.02 Å, 1 Ge at 2.88 Å
Ge ×4 at 0.5564 0.7555 0.9334; neighbours 3 O at 1.88–1.97 Å, 3 N at 1.94–2.01 Å, 2 Ge at 2.82–2.86 Å
Ge ×2 at 0.8806 0.5000 0.1277; neighbours 3 N at 1.90–1.92 Å, 1 O at 2.07 Å
Ge ×2 at 0.8768 0.0000 0.6282; neighbours 4 N at 1.87–1.89 Å
Ge ×2 at 0.5575 0.5000 0.1886; neighbours 5 N at 1.95–1.99 Å, 1 O at 2.04 Å, 2 Ge at 2.88 Å
Ge ×2 at 0.8090 0.0000 0.9393; neighbours 2 O at 1.92 Å, 4 N at 1.97–2.01 Å
Ge ×2 at 0.5644 0.0000 0.6894; neighbours 3 O at 1.93 Å, 3 N at 1.97 Å, 2 Ge at 2.86 Å
Ge ×2 at 0.8150 0.5000 0.4352; neighbours 1 O at 1.93 Å, 5 N at 1.98–2.02 Å
Ge ×2 at 0.7505 0.0000 0.2485; neighbours 4 N at 1.87–1.89 Å
N ×4 at 0.9446 0.7331 0.5623; neighbours 4 Ge at 1.89–2.02 Å
N ×2 at 0.6785 0.0000 0.5634; neighbours 4 Ge at 1.89–2.01 Å
N ×2 at 0.9398 0.0000 0.8253; neighbours 4 Ge at 1.87–2.01 Å
N ×2 at 0.9495 0.5000 0.3298; neighbours 4 Ge at 1.92–1.98 Å
N ×4 at 0.9431 0.7673 0.0561; neighbours 4 Ge at 1.90–1.99 Å
N ×4 at 0.6854 0.7322 0.3134; neighbours 4 Ge at 1.88–2.02 Å
N ×2 at 0.9489 0.0000 0.3165; neighbours 4 Ge at 1.89–2.01 Å
N ×2 at 0.6825 0.0000 0.0517; neighbours 4 Ge at 1.87–2.01 Å
O ×4 at 0.6776 0.2188 0.8239; neighbours 3 Ge at 1.90–1.93 Å
O ×2 at 0.6642 0.5000 0.0485; neighbours 4 Ge at 1.97–2.07 Å
O ×2 at 0.9586 0.5000 0.8196; neighbours 3 Ge at 1.88–1.94 Å
O ×2 at 0.6798 0.5000 0.5328; neighbours 3 Ge at 1.90–1.93 Å
Volume 277.3 Å³ per formula unit, formation energy -322 kcal/mol

### ZnN6
Space group C2 (No. 5), 28 atoms in the conventional cell
Cell: a = 11.026 Å, b = 5.605 Å, c = 7.002 Å, β = 115.61 °
Zn ×4 at 0.1432 0.1623 0.9337; neighbours 4 N at 1.98–2.04 Å
N ×4 at 0.2790 0.3708 0.1478; neighbours 1 N at 1.22 Å, 2 Zn at 1.98–2.04 Å
N ×4 at 0.3115 0.3476 0.3374; neighbours 2 N at 1.14–1.22 Å
N ×4 at 0.3442 0.3299 0.5146; neighbours 1 N at 1.14 Å
N ×2 at 0.5000 0.5197 0.0000; neighbours 1 N at 1.23 Å, 2 Zn at 2.00 Å
N ×2 at 0.5000 0.3005 0.0000; neighbours 2 N at 1.13–1.23 Å
N ×2 at 0.5000 0.0984 0.0000; neighbours 1 N at 1.13 Å
N ×4 at 0.0871 0.3570 0.6713; neighbours 1 N at 1.17 Å, 1 Zn at 1.99 Å
N ×2 at 0.0000 0.3481 0.5000; neighbours 2 N at 1.17 Å
Volume 97.6 Å³ per formula unit, formation energy 90 kcal/mol

### CsTiNb6Cl18
Space group P-31c (No. 163), 52 atoms in the conventional cell
Cell: a = 9.045 Å, c = 16.946 Å
Cs ×2 at 0.3333 0.6667 0.7500; neighbours 12 Cl at 3.69–3.77 Å
Ti ×2 at 0.3333 0.6667 0.2500; neighbours 6 Cl at 2.45 Å
Nb ×12 at 0.0460 0.8420 0.4303; neighbours 5 Cl at 2.43–2.68 Å, 2 Nb at 2.90 Å
Cl ×12 at 0.0530 0.8105 0.6630; neighbours 2 Nb at 2.43–2.45 Å, 1 Cs at 3.69 Å
Cl ×12 at 0.1385 0.7113 0.9978; neighbours 2 Nb at 2.44 Å
Cl ×12 at 0.1002 0.6390 0.3343; neighbours 1 Ti at 2.45 Å, 1 Nb at 2.68 Å, 1 Cs at 3.77 Å
Volume 600.3 Å³ per formula unit, formation energy -976 kcal/mol

### Na2MnCPO7
Space group P1 (No. 1), 48 atoms in the conventional cell
Cell: a = 8.253 Å, b = 8.262 Å, c = 10.229 Å, α = 107.19 °, β = 108.81 °, γ = 102.30 °
Na ×1 at 0.2583 0.2420 0.7446; neighbours 7 O at 2.22–2.64 Å
Na ×1 at 0.9865 0.5342 0.7411; neighbours 7 O at 2.18–3.04 Å
Na ×1 at 0.5377 0.0164 0.7841; neighbours 7 O at 2.25–2.96 Å
Na ×1 at 0.9747 0.4738 0.2381; neighbours 6 O at 2.25–2.70 Å
Na ×1 at 0.4999 0.0012 0.2354; neighbours 7 O at 2.23–2.70 Å
Na ×1 at 0.7432 0.7529 0.2494; neighbours 7 O at 2.23–2.94 Å
Na ×1 at 0.2135 0.2244 0.2253; neighbours 6 O at 2.22–2.79 Å
Na ×1 at 0.2754 0.5576 0.0651; neighbours 7 O at 2.35–2.81 Å
Mn ×1 at 0.8149 0.0563 0.6474; neighbours 6 O at 1.92–2.28 Å
Mn ×1 at 0.3176 0.5623 0.6478; neighbours 6 O at 1.92–2.28 Å
Mn ×1 at 0.6832 0.4400 0.3560; neighbours 6 O at 1.91–2.26 Å
Mn ×1 at 0.1941 0.9451 0.3517; neighbours 6 O at 1.90–2.12 Å, 1 C at 2.38 Å
P ×1 at 0.0713 0.8166 0.5755; neighbours 4 O at 1.52–1.56 Å
P ×1 at 0.5529 0.3002 0.5711; neighbours 4 O at 1.52–1.55 Å
P ×1 at 0.4443 0.6912 0.4288; neighbours 4 O at 1.51–1.57 Å
P ×1 at 0.9326 0.1942 0.4255; neighbours 4 O at 1.52–1.57 Å
C ×1 at 0.9859 0.2418 0.9216; neighbours 3 O at 1.26–1.30 Å
C ×1 at 0.4717 0.7163 0.9275; neighbours 3 O at 1.26–1.33 Å
C ×1 at 0.5189 0.2813 0.0749; neighbours 3 O at 1.24–1.33 Å
C ×1 at 0.0368 0.7602 0.0906; neighbours 3 O at 1.22–1.32 Å, 1 Mn at 2.38 Å
O ×1 at 0.9874 0.6527 0.9627; neighbours 1 C at 1.22 Å, 2 Na at 2.18–2.65 Å
O ×1 at 0.4616 0.2176 0.9360; neighbours 1 C at 1.24 Å, 2 Na at 2.22–2.26 Å
O ×1 at 0.3265 0.5683 0.8399; neighbours 1 C at 1.33 Å, 1 Mn at 1.93 Å, 3 Na at 2.45–2.58 Å
O ×1 at 0.8478 0.0914 0.8498; neighbours 1 C at 1.30 Å, 1 Mn at 1.92 Å, 1 Na at 2.31 Å
O ×1 at 0.0463 0.3022 0.8384; neighbours 1 C at 1.28 Å, 1 Mn at 2.28 Å, 3 Na at 2.32–2.48 Å
O ×1 at 0.5458 0.7873 0.8590; neighbours 1 C at 1.26 Å, 1 Na at 2.25 Å, 1 Mn at 2.28 Å
O ×1 at 0.1810 0.7320 0.6706; neighbours 1 P at 1.54 Å, 1 Mn at 1.98 Å, 2 Na at 2.47–2.96 Å
O ×1 at 0.9987 0.9378 0.6687; neighbours 1 P at 1.53 Å, 1 Mn at 1.96 Å, 1 Na at 2.64 Å
O ×1 at 0.6599 0.2128 0.6631; neighbours 1 P at 1.52 Å, 1 Mn at 2.01 Å, 2 Na at 2.54–3.04 Å
O ×1 at 0.4576 0.3981 0.6565; neighbours 1 P at 1.53 Å, 1 Mn at 1.96 Å, 1 Na at 2.43 Å
O ×1 at 0.5841 0.8351 0.5778; neighbours 1 P at 1.51 Å, 1 Mn at 2.09 Å, 1 Na at 2.40 Å
O ×1 at 0.6860 0.4329 0.5412; neighbours 1 P at 1.55 Å, 1 Mn at 1.91 Å, 1 Na at 2.42 Å
O ×1 at 0.2062 0.9428 0.5400; neighbours 1 P at 1.56 Å, 1 Mn at 1.90 Å, 2 Na at 2.57–2.84 Å
O ×1 at 0.0717 0.3409 0.5751; neighbours 1 P at 1.52 Å, 1 Mn at 2.16 Å, 2 Na at 2.36–2.39 Å
O ×1 at 0.9204 0.6705 0.4305; neighbours 1 P at 1.52 Å, 1 Mn at 2.15 Å, 2 Na at 2.34–2.39 Å
O ×1 at 0.3058 0.5569 0.4556; neighbours 1 P at 1.57 Å, 1 Mn at 1.92 Å, 2 Na at 2.70–2.79 Å
O ×1 at 0.8018 0.0530 0.4534; neighbours 1 P at 1.57 Å, 1 Mn at 1.94 Å, 2 Na at 2.55–2.60 Å
O ×1 at 0.4102 0.1574 0.4168; neighbours 1 P at 1.54 Å, 1 Mn at 1.98 Å, 2 Na at 2.35–2.40 Å
O ×1 at 0.3398 0.7652 0.3216; neighbours 1 P at 1.53 Å, 1 Mn at 2.12 Å, 2 Na at 2.48–2.65 Å
O ×1 at 0.5294 0.5818 0.3371; neighbours 1 P at 1.54 Å, 1 Mn at 1.91 Å, 2 Na at 2.57–2.81 Å
O ×1 at 0.8130 0.2730 0.3300; neighbours 1 P at 1.54 Å, 1 Mn at 1.93 Å, 2 Na at 2.49–2.70 Å
O ×1 at 0.0203 0.0983 0.3326; neighbours 1 P at 1.52 Å, 1 Mn at 2.11 Å, 2 Na at 2.43–2.94 Å
O ×1 at 0.4474 0.2182 0.1518; neighbours 1 C at 1.28 Å, 1 Mn at 2.26 Å, 2 Na at 2.27–2.29 Å
O ×1 at 0.9806 0.7310 0.1902; neighbours 1 C at 1.31 Å, 1 Mn at 2.01 Å, 2 Na at 2.26–2.31 Å
O ×1 at 0.6652 0.4282 0.1589; neighbours 1 C at 1.33 Å, 1 Mn at 1.94 Å, 2 Na at 2.32–2.42 Å
O ×1 at 0.1688 0.9182 0.1528; neighbours 1 C at 1.32 Å, 1 Mn at 1.92 Å, 2 Na at 2.32–2.45 Å
O ×1 at 0.0548 0.3204 0.0626; neighbours 1 C at 1.26 Å, 3 Na at 2.22–2.36 Å
O ×1 at 0.5180 0.7696 0.0676; neighbours 1 C at 1.26 Å, 3 Na at 2.23–2.35 Å
Volume 148.2 Å³ per formula unit, formation energy -605 kcal/mol